Crystal structure (calculated, machine-learned potential, ±0.7 kcal/mol per atom)

NaTaO3
Space group Pm-3m (No. 221), 5 atoms in the conventional cell
Cell: a = 3.933 Å
Na ×1 at 0.5000 0.5000 0.5000; neighbours 12 O at 2.78 Å
Ta ×1 at 0.0000 0.0000 0.0000; neighbours 6 O at 1.97 Å
O ×3 at 0.0000 0.5000 0.0000; neighbours 2 Ta at 1.97 Å, 4 Na at 2.78 Å
Volume 60.9 Å³ per formula unit, formation energy -332 kcal/mol
Same arrangement of atoms: CsBiO3, PdEuH3, RbTmO3, LaMnO3